Relaxed crystal structures (computed, ±3 kJ/mol per atom)

Li4MnNb2WO12
Space group P1 (No. 1), 20 atoms in the conventional cell
Cell: a = 5.038 Å, b = 5.383 Å, c = 7.356 Å, α = 95.14 °, β = 90.07 °, γ = 90.48 °
Li ×1; neighbours 6 O at 1.94–2.48 Å
Li ×1; neighbours 6 O at 1.93–2.40 Å
Li ×1; neighbours 6 O at 1.94–2.41 Å
Li ×1; neighbours 6 O at 2.01–2.22 Å
Mn ×1; neighbours 6 O at 1.89–1.95 Å
Nb ×1; neighbours 6 O at 1.89–2.14 Å
Nb ×1; neighbours 6 O at 1.84–2.21 Å
W ×1; neighbours 6 O at 1.80–2.07 Å
O ×1; neighbours 1 Mn at 1.89 Å, 1 Nb at 1.94 Å, 2 Li at 2.01–2.33 Å
O ×1; neighbours 1 Nb at 1.89 Å, 2 Li at 1.97–2.41 Å, 1 W at 2.00 Å
O ×1; neighbours 1 W at 1.80 Å, 2 Li at 2.07–2.40 Å, 1 Nb at 2.21 Å
O ×1; neighbours 1 Mn at 1.89 Å, 3 Li at 1.94–2.29 Å, 1 Nb at 2.03 Å
O ×1; neighbours 1 W at 1.83 Å, 2 Li at 2.03–2.29 Å, 1 Nb at 2.14 Å
O ×1; neighbours 1 Mn at 1.90 Å, 2 Li at 1.97–2.09 Å, 1 Nb at 1.99 Å
O ×1; neighbours 1 Nb at 1.92 Å, 1 Mn at 1.95 Å, 2 Li at 2.00–2.22 Å
O ×1; neighbours 1 Nb at 1.90 Å, 1 W at 1.99 Å, 1 Li at 2.03 Å
O ×1; neighbours 1 Mn at 1.90 Å, 1 Nb at 1.91 Å, 2 Li at 1.94–2.22 Å
O ×1; neighbours 1 Nb at 1.84 Å, 1 Li at 2.00 Å, 1 W at 2.07 Å
O ×1; neighbours 1 W at 1.80 Å, 2 Li at 2.01–2.48 Å, 1 Nb at 2.14 Å
O ×1; neighbours 1 Mn at 1.91 Å, 3 Li at 1.93–2.31 Å, 1 Nb at 1.97 Å
Volume 198.7 Å³ per formula unit, formation energy -4746 kJ/mol

Li4MnNbW2O12
Space group P1 (No. 1), 20 atoms in the conventional cell
Cell: a = 5.017 Å, b = 5.343 Å, c = 7.545 Å, α = 85.12 °, β = 89.23 °, γ = 89.98 °
Li ×1; neighbours 6 O at 2.01–2.39 Å
Li ×1; neighbours 6 O at 1.99–2.34 Å
Li ×1; neighbours 6 O at 2.00–2.23 Å
Li ×1; neighbours 5 O at 1.94–2.49 Å
Mn ×1; neighbours 6 O at 1.90–2.23 Å
Nb ×1; neighbours 6 O at 1.83–2.22 Å
W ×1; neighbours 6 O at 1.82–2.11 Å
W ×1; neighbours 6 O at 1.81–2.14 Å
O ×1; neighbours 1 Nb at 1.86 Å, 2 Li at 1.95–2.19 Å, 1 W at 2.11 Å
O ×1; neighbours 1 W at 1.83 Å, 2 Li at 2.00–2.23 Å, 1 Mn at 2.23 Å
O ×1; neighbours 1 Mn at 1.91 Å, 1 W at 1.92 Å, 2 Li at 1.97–2.20 Å
O ×1; neighbours 1 W at 1.82 Å, 2 Li at 2.04–2.49 Å, 1 Nb at 2.13 Å
O ×1; neighbours 1 Mn at 1.90 Å, 1 W at 1.94 Å, 2 Li at 2.02–2.21 Å
O ×1; neighbours 1 Nb at 1.83 Å, 2 Li at 2.00–2.34 Å, 1 W at 2.14 Å
O ×1; neighbours 1 W at 1.81 Å, 2 Li at 2.04–2.38 Å, 1 Nb at 2.22 Å
O ×1; neighbours 1 W at 1.87 Å, 1 Mn at 1.99 Å, 2 Li at 2.01–2.21 Å
O ×1; neighbours 1 Nb at 1.85 Å, 2 Li at 2.01–2.39 Å, 1 W at 2.11 Å
O ×1; neighbours 1 W at 1.88 Å, 1 Mn at 1.98 Å, 2 Li at 1.99–2.16 Å
O ×1; neighbours 1 W at 1.88 Å, 2 Li at 1.94–2.03 Å, 1 Mn at 2.13 Å
O ×1; neighbours 1 W at 1.83 Å, 1 Nb at 2.09 Å, 1 Li at 2.10 Å
Volume 201.5 Å³ per formula unit, formation energy -4632 kJ/mol

Li9Ni3Mn12O32
Space group C2 (No. 5), 112 atoms in the conventional cell
Cell: a = 11.400 Å, b = 11.479 Å, c = 8.142 Å, β = 90.14 °
Li ×4; neighbours 4 O at 1.89–1.98 Å
Li ×4; neighbours 4 O at 1.91–1.93 Å
Li ×4; neighbours 4 O at 1.91–1.97 Å
Li ×4; neighbours 4 O at 1.93–1.94 Å
Li ×2; neighbours 6 O at 2.05 Å
Mn ×4; neighbours 6 O at 1.87–1.92 Å
Mn ×4; neighbours 6 O at 1.84–1.95 Å, 2 Mn at 2.82 Å
Mn ×4; neighbours 6 O at 1.84–1.97 Å, 1 Mn at 2.82 Å
Mn ×2; neighbours 6 O at 1.86–1.93 Å
Mn ×4; neighbours 6 O at 1.86–1.93 Å
Mn ×4; neighbours 6 O at 1.84–1.96 Å, 1 Mn at 2.82 Å
Mn ×2; neighbours 6 O at 1.89–1.93 Å
Ni ×2; neighbours 6 O at 1.91–2.07 Å
Ni ×4; neighbours 6 O at 2.04–2.06 Å
O ×4; neighbours 2 Mn at 1.88–1.90 Å, 1 Li at 1.93 Å, 1 Ni at 2.07 Å
O ×4; neighbours 1 Ni at 1.91 Å, 2 Mn at 1.92 Å, 1 Li at 1.97 Å
O ×4; neighbours 3 Mn at 1.92 Å, 1 Li at 1.93 Å
O ×4; neighbours 2 Mn at 1.84 Å, 2 Li at 1.91–2.07 Å
O ×4; neighbours 2 Mn at 1.89 Å, 1 Li at 1.94 Å, 1 Ni at 2.04 Å
O ×4; neighbours 3 Mn at 1.89–1.95 Å, 1 Li at 1.93 Å
O ×4; neighbours 2 Mn at 1.90–1.97 Å, 1 Ni at 1.91 Å, 1 Li at 1.98 Å
O ×4; neighbours 2 Mn at 1.87–1.90 Å, 1 Li at 1.91 Å, 1 Ni at 2.05 Å
O ×4; neighbours 2 Mn at 1.86–1.92 Å, 1 Li at 1.94 Å, 1 Ni at 2.04 Å
O ×4; neighbours 3 Mn at 1.92–1.95 Å, 1 Li at 1.94 Å
O ×4; neighbours 2 Mn at 1.86–1.93 Å, 1 Li at 1.92 Å, 1 Ni at 2.04 Å
O ×4; neighbours 2 Mn at 1.89 Å, 1 Li at 1.94 Å, 1 Ni at 2.06 Å
O ×4; neighbours 3 Mn at 1.91–1.96 Å, 1 Li at 1.94 Å
O ×4; neighbours 2 Mn at 1.88–1.89 Å, 1 Li at 1.94 Å, 1 Ni at 2.04 Å
O ×4; neighbours 2 Mn at 1.84–1.87 Å, 2 Li at 1.93–2.05 Å
O ×4; neighbours 2 Mn at 1.84–1.87 Å, 2 Li at 1.89–2.06 Å
Volume 532.7 Å³ per formula unit, formation energy -10722 kJ/mol

Li3Ni3MnO8
Space group P-1 (No. 2), 15 atoms in the conventional cell
Cell: a = 5.628 Å, b = 5.709 Å, c = 5.744 Å, α = 60.55 °, β = 60.76 °, γ = 89.99 °
Li ×1; neighbours 6 O at 2.03–2.15 Å
Li ×1; neighbours 6 O at 2.01–2.10 Å
Li ×1; neighbours 6 O at 2.11–2.23 Å
Mn ×1; neighbours 6 O at 1.91 Å
Ni ×1; neighbours 6 O at 2.00–2.06 Å
Ni ×1; neighbours 6 O at 1.87 Å
Ni ×1; neighbours 6 O at 1.88–2.13 Å
O ×2; neighbours 2 Ni at 1.90–2.01 Å, 1 Mn at 1.92 Å, 3 Li at 2.01–2.23 Å
O ×2; neighbours 2 Ni at 1.87–2.06 Å, 1 Mn at 1.91 Å, 2 Li at 2.10 Å
O ×2; neighbours 3 Ni at 1.87–2.00 Å, 2 Li at 2.04–2.15 Å
O ×2; neighbours 2 Ni at 1.87–2.13 Å, 1 Mn at 1.91 Å, 2 Li at 2.03–2.11 Å
Volume 133.1 Å³ per formula unit, formation energy -2368 kJ/mol